## L12Os5C15 (P-62m), L = Pr, Nd, Sm, Tb, Dy, Er and Tm (computed, machine-learned potential, ±5 kJ/mol per atom)

compound,a (Å),c (Å),volume per formula unit (Å³),L–C distance (Å),energy of formation (kJ/mol)
Pr12Os5C15,10.908,5.276,543.7,2.48,-1043
Nd12Os5C15,10.866,5.237,535.5,2.47,-1087
Sm12Os5C15,10.782,5.160,519.5,2.43,-1153
Tb12Os5C15,10.674,5.052,498.5,2.38,-1268
Dy12Os5C15,10.633,5.011,490.6,2.35,-1312
Er12Os5C15,10.567,4.954,479.0,2.32,-1380
Tm12Os5C15,10.538,4.925,473.6,2.31,-1343


## Os4C12SO12 polymorphs (±4 kcal/mol)

1) P2_1/m, 479.4 Å³ per formula unit, energy above the lowest 18.5 kcal/mol; a = 8.237 Å, b = 14.042 Å, c = 9.202 Å, β = 115.7 °
   Os: 3 C at 1.89–1.93 Å, 0 to 1 S at 2.31–2.36 Å
   C: 1 O at 1.14 Å, 1 Os at 1.89–1.93 Å
   S: 3 Os at 2.31–2.36 Å
   O: 1 C at 1.14 Å
2) C2/c, 466.5 Å³ per formula unit, energy above the lowest 0.0 kcal/mol; a = 28.534 Å, b = 8.257 Å, c = 16.401 Å, β = 105.0 °
   Os: 3 C at 1.89–1.93 Å, 0 to 1 S at 2.38 Å
   C: 1 O at 1.13–1.16 Å, 1 Os at 1.89–1.93 Å
   S: 3 Os at 2.38 Å
   O: 1 C at 1.13–1.16 Å